# Crystal structures (calculated, ±1.2 kcal/mol per atom)

Rb2Sb4S7
Space group P-1 (No. 2), 26 atoms in the conventional cell
Cell: a = 7.881 Å, b = 9.488 Å, c = 11.041 Å, α = 82.84 °, β = 83.66 °, γ = 71.27 °
Rb ×2; neighbours 6 S at 3.18–3.39 Å
Rb ×2; neighbours 7 S at 3.21–3.80 Å
Sb ×2; neighbours 4 S at 2.42–2.78 Å
Sb ×2; neighbours 3 S at 2.42–2.47 Å
Sb ×2; neighbours 3 S at 2.43–2.53 Å
Sb ×2; neighbours 4 S at 2.42–2.72 Å
S ×2; neighbours 2 Sb at 2.42–2.78 Å, 1 Rb at 3.32 Å
S ×2; neighbours 2 Sb at 2.49–2.50 Å, 2 Rb at 3.25–3.39 Å
S ×2; neighbours 2 Sb at 2.42–2.71 Å, 3 Rb at 3.27–3.55 Å
S ×2; neighbours 2 Sb at 2.42–2.63 Å, 2 Rb at 3.37–3.55 Å
S ×2; neighbours 2 Sb at 2.46 Å, 1 Rb at 3.80 Å
S ×2; neighbours 2 Sb at 2.43–2.72 Å, 2 Rb at 3.25–3.60 Å
S ×2; neighbours 2 Sb at 2.47–2.53 Å, 2 Rb at 3.18–3.21 Å
Volume 386.8 Å³ per formula unit, formation energy -191 kcal/mol

K3PtH3S2Br2O7
Space group P2_1/c (No. 14), 72 atoms in the conventional cell
Cell: a = 8.618 Å, b = 6.864 Å, c = 21.471 Å, β = 99.85 °
K ×4; neighbours 7 O at 2.70–3.21 Å, 2 Br at 3.43–3.64 Å
K ×4; neighbours 5 O at 2.66–2.95 Å, 3 Br at 3.46–3.69 Å
K ×4; neighbours 5 O at 2.66–2.85 Å, 3 Br at 3.34–3.64 Å
H ×4; neighbours 1 O at 1.04 Å
H ×4; neighbours 1 O at 0.97 Å
H ×4; neighbours 1 O at 0.97 Å
Pt ×4; neighbours 2 S at 2.23–2.25 Å, 2 Br at 2.47–2.50 Å
S ×4; neighbours 3 O at 1.46–1.57 Å, 1 Pt at 2.23 Å
S ×4; neighbours 3 O at 1.47–1.51 Å, 1 Pt at 2.25 Å
Br ×4; neighbours 1 Pt at 2.50 Å, 4 K at 3.43–3.64 Å
Br ×4; neighbours 1 Pt at 2.47 Å, 4 K at 3.34–3.69 Å
O ×4; neighbours 1 S at 1.47 Å, 3 K at 2.66–2.89 Å
O ×4; neighbours 1 H at 1.04 Å, 1 S at 1.57 Å, 2 K at 2.84–3.21 Å
O ×4; neighbours 1 S at 1.46 Å, 3 K at 2.74–2.85 Å
O ×4; neighbours 1 S at 1.47 Å, 2 K at 2.72–2.85 Å
O ×4; neighbours 1 S at 1.51 Å, 2 K at 2.70–2.81 Å
O ×4; neighbours 1 S at 1.47 Å, 3 K at 2.66–2.95 Å
O ×4; neighbours 2 H at 0.97 Å, 2 K at 2.75–2.84 Å
Volume 312.8 Å³ per formula unit, formation energy -621 kcal/mol

BaSrCo2O6
Space group P-6m2 (No. 187), 10 atoms in the conventional cell
Cell: a = 5.507 Å, c = 4.693 Å
Ba ×1; neighbours 12 O at 2.76–2.92 Å
Sr ×1; neighbours 12 O at 2.76–2.91 Å
Co ×2; neighbours 6 O at 1.87 Å, 2 Co at 2.33–2.36 Å
O ×3; neighbours 2 Co at 1.87 Å, 2 Sr at 2.76 Å, 2 Ba at 2.92 Å
O ×3; neighbours 2 Co at 1.87 Å, 2 Ba at 2.76 Å, 2 Sr at 2.91 Å
Volume 123.3 Å³ per formula unit, formation energy -460 kcal/mol

LiFeSiO4
Space group R-3 (No. 148), 42 atoms in the conventional cell
Cell: a = 5.135 Å, c = 22.789 Å
Li ×6; neighbours 3 O at 1.96 Å
Fe ×6; neighbours 4 O at 1.79–1.89 Å
Si ×6; neighbours 4 O at 1.61–1.63 Å
O ×18; neighbours 1 Si at 1.63 Å, 1 Fe at 1.89 Å, 1 Li at 1.96 Å
O ×6; neighbours 1 Si at 1.61 Å, 1 Fe at 1.79 Å
Volume 86.7 Å³ per formula unit, formation energy -390 kcal/mol

Cu12Mo3S5O36
Space group Pm (No. 6), 56 atoms in the conventional cell
Cell: a = 7.344 Å, b = 6.784 Å, c = 13.312 Å, β = 90.28 °
Cu ×2; neighbours 6 O at 1.89–2.40 Å
Cu ×2; neighbours 5 O at 1.90–2.45 Å
Cu ×1; neighbours 6 O at 1.89–2.27 Å
Cu ×1; neighbours 6 O at 1.96–2.29 Å
Cu ×1; neighbours 6 O at 1.90–2.26 Å
Cu ×1; neighbours 6 O at 1.89–2.27 Å
Cu ×1; neighbours 4 O at 1.93–1.95 Å
Cu ×1; neighbours 4 O at 1.91–1.94 Å
Cu ×1; neighbours 4 O at 1.90–1.93 Å
Cu ×1; neighbours 5 O at 1.87–2.35 Å
Mo ×1; neighbours 4 O at 1.74–1.78 Å
Mo ×1; neighbours 4 O at 1.73–1.78 Å
Mo ×1; neighbours 4 O at 1.74–1.78 Å
S ×1; neighbours 4 O at 1.46 Å
S ×1; neighbours 4 O at 1.46 Å
S ×1; neighbours 4 O at 1.47 Å
S ×1; neighbours 4 O at 1.46 Å
S ×1; neighbours 4 O at 1.46–1.49 Å
O ×1; neighbours 1 S at 1.47 Å, 1 Cu at 2.15 Å
O ×1; neighbours 1 S at 1.48 Å, 1 Cu at 2.02 Å
O ×1; neighbours 1 S at 1.47 Å, 1 Cu at 2.14 Å
O ×1; neighbours 1 S at 1.48 Å, 2 Cu at 2.10–2.35 Å
O ×1; neighbours 1 S at 1.46 Å, 1 Cu at 1.95 Å
O ×1; neighbours 1 S at 1.46 Å, 1 Cu at 1.94 Å
O ×1; neighbours 1 S at 1.46 Å, 1 Cu at 1.93 Å
O ×1; neighbours 1 S at 1.47 Å, 1 Cu at 1.87 Å
O ×2; neighbours 1 Mo at 1.78 Å, 2 Cu at 1.93–2.40 Å
O ×2; neighbours 1 Mo at 1.78 Å, 1 Cu at 1.93 Å
O ×2; neighbours 1 Mo at 1.78 Å, 2 Cu at 1.93–2.36 Å
O ×2; neighbours 1 S at 1.49 Å, 2 Cu at 2.19–2.45 Å
O ×1; neighbours 4 Cu at 1.89–1.94 Å
O ×1; neighbours 4 Cu at 1.90–1.98 Å
O ×1; neighbours 4 Cu at 1.89–1.92 Å
O ×1; neighbours 4 Cu at 1.87–1.95 Å
O ×1; neighbours 1 Mo at 1.74 Å, 1 Cu at 2.01 Å
O ×1; neighbours 1 Mo at 1.73 Å, 1 Cu at 2.01 Å
O ×1; neighbours 1 Mo at 1.74 Å, 1 Cu at 1.96 Å
O ×1; neighbours 1 S at 1.46 Å, 1 Cu at 2.06 Å
O ×1; neighbours 1 Mo at 1.75 Å, 1 Cu at 1.90 Å
O ×1; neighbours 1 Mo at 1.76 Å, 1 Cu at 1.89 Å
O ×1; neighbours 1 Mo at 1.75 Å, 1 Cu at 1.89 Å
O ×1; neighbours 1 S at 1.47 Å, 1 Cu at 1.98 Å
O ×2; neighbours 1 S at 1.48 Å, 2 Cu at 2.04–2.26 Å
O ×2; neighbours 1 S at 1.47 Å, 2 Cu at 2.01–2.27 Å
O ×2; neighbours 1 S at 1.47 Å, 2 Cu at 2.04–2.27 Å
O ×2; neighbours 1 S at 1.47 Å, 2 Cu at 2.02–2.29 Å
Volume 663.1 Å³ per formula unit, formation energy -1740 kcal/mol

LuNiC2
Space group Amm2 (No. 38), 8 atoms in the conventional cell
Cell: a = 3.426 Å, b = 4.475 Å, c = 5.948 Å
Lu ×2; neighbours 8 C at 2.57–2.60 Å, 6 Ni at 2.88 Å, 8 Lu at 3.43–4.47 Å
Ni ×2; neighbours 4 C at 1.92–1.97 Å, 6 Lu at 2.88 Å
C ×4; neighbours 1 C at 1.37 Å, 2 Ni at 1.92–1.97 Å, 4 Lu at 2.57–2.60 Å
Volume 45.6 Å³ per formula unit, formation energy -37 kcal/mol

Ba2Co3O7
Space group Pmmm (No. 47), 12 atoms in the conventional cell
Cell: a = 3.659 Å, b = 3.696 Å, c = 12.010 Å
Ba ×2; neighbours 10 O at 2.68–3.02 Å
Co ×2; neighbours 4 O at 1.84–1.86 Å
Co ×1; neighbours 4 O at 1.77–1.85 Å
O ×1; neighbours 2 Co at 1.85 Å, 4 Ba at 3.02 Å
O ×2; neighbours 2 Co at 1.84 Å, 2 Ba at 2.76 Å
O ×2; neighbours 2 Co at 1.86 Å, 2 Ba at 2.76 Å
O ×2; neighbours 1 Co at 1.77 Å, 4 Ba at 2.68 Å
Volume 162.4 Å³ per formula unit, formation energy -433 kcal/mol

MoCl2O3
Space group P2_1 (No. 4), 12 atoms in the conventional cell
Cell: a = 3.893 Å, b = 6.852 Å, c = 8.823 Å, β = 90.64 °
Mo ×2; neighbours 4 O at 1.67–2.27 Å, 2 Cl at 2.28–2.36 Å
Cl ×2; neighbours 1 Mo at 2.36 Å
Cl ×2; neighbours 1 Mo at 2.28 Å
O ×2; neighbours 1 Mo at 2.27 Å
O ×2; neighbours 2 Mo at 1.74–2.19 Å
O ×2; neighbours 1 Mo at 1.67 Å
Volume 117.7 Å³ per formula unit, formation energy -115 kcal/mol

# RbSb3Se5 polymorphs (±7 meV/atom)

1) Pnma, 271.2 Å³ per formula unit, relative energy 30 meV/atom; a = 22.095 Å, b = 4.021 Å, c = 12.207 Å
   Rb: 7 Se at 3.42–3.66 Å
   Sb: 5 to 6 Se at 2.64–3.06 Å
   Se: 2 to 5 Sb at 2.64–3.06 Å, 0 to 2 Rb at 3.42–3.66 Å

2) P2_1/c, 263.3 Å³ per formula unit, relative energy 0 meV/atom; a = 8.730 Å, b = 12.821 Å, c = 12.152 Å, β = 129.2 °
   Rb: 10 Se at 3.46–4.07 Å
   Sb: 3 to 4 Se at 2.54–3.11 Å
   Se: 2 to 3 Sb at 2.54–3.11 Å, 2 Rb at 3.46–4.07 Å

# Rb2Ba8CaSb6O2 polymorphs (±12 kJ/mol)

A) Fmm2, 707.8 Å³ per formula unit, relative energy 151.4 kJ/mol; a = 13.446 Å, b = 16.677 Å, c = 12.625 Å
   Rb: 6 Sb at 3.38–4.17 Å, 1 Ca at 3.69 Å, 8 Ba at 4.22–4.92 Å
   Ba: 1 O at 2.39–2.63 Å, 3 to 5 Sb at 3.49–4.29 Å, 2 Rb at 4.22–4.92 Å, 0 to 1 Ca at 3.34–4.22 Å
   Ca: 3 Sb at 2.89–2.92 Å, 4 Ba at 3.34–4.22 Å, 2 Rb at 3.69 Å
   Sb: 0 to 1 Ca at 2.89–2.92 Å, 2 Rb at 3.38–4.17 Å, 4 to 8 Ba at 3.49–4.29 Å, 0 to 1 Sb at 2.88 Å
   O: 4 Ba at 2.39–2.63 Å

B) P1, 691.5 Å³ per formula unit, relative energy 0.0 kJ/mol; a = 9.217 Å, b = 9.244 Å, c = 10.211 Å, α = 115.3 °, β = 112.3 °, γ = 95.6 °
   Rb: 5 to 6 Sb at 3.20–4.45 Å, 8 Ba at 3.50–5.25 Å, 0 to 1 Ca at 2.99 Å
   Ba: 1 O at 2.47–2.61 Å, 4 to 5 Sb at 3.41–4.42 Å, 2 Rb at 3.50–5.25 Å, 0 to 1 Ca at 3.60–4.81 Å
   Ca: 1 Rb at 2.99 Å, 4 Sb at 3.04–3.26 Å, 5 Ba at 3.60–4.81 Å
   Sb: 0 to 1 Ca at 3.04–3.26 Å, 1 to 2 Rb at 3.20–4.45 Å, 6 to 7 Ba at 3.41–4.42 Å, 0 to 1 Sb at 2.92 Å
   O: 4 Ba at 2.47–2.61 Å

C) P1, 723.1 Å³ per formula unit, relative energy 16.6 kJ/mol; a = 9.491 Å, b = 9.493 Å, c = 10.198 Å, α = 62.6 °, β = 62.6 °, γ = 80.3 °
   Rb: 6 Sb at 3.38–4.36 Å, 8 Ba at 3.96–4.74 Å, 1 Ca at 4.29–4.31 Å
   Ba: 0 to 1 O at 2.47–2.57 Å, 4 to 5 Sb at 3.25–4.30 Å, 2 Rb at 3.96–4.74 Å, 0 to 7 Ba at 4.08–5.24 Å, 0 to 1 Ca at 3.47 Å
   Ca: 1 O at 2.21 Å, 3 Sb at 3.04–3.42 Å, 1 Ba at 3.47 Å, 2 Rb at 4.29–4.31 Å
   Sb: 0 to 1 Sb at 2.85 Å, 5 to 6 Ba at 3.25–4.30 Å, 2 Rb at 3.38–4.36 Å, 0 to 1 Ca at 3.04–3.42 Å
   O: 0 to 1 Ca at 2.21 Å, 3 to 4 Ba at 2.47–2.57 Å

# Crystal structures (±1.2 kcal/mol per atom)

RbMg14Sb
Space group Amm2 (No. 38), 32 atoms in the conventional cell
Cell: a = 10.472 Å, b = 6.512 Å, c = 11.593 Å
Rb ×2 at 0.5000 0.5000 0.6743; neighbours 2 Sb at 3.27 Å, 14 Mg at 3.32–4.48 Å
Mg ×2 at 0.0000 0.5000 0.6675; neighbours 12 Mg at 3.15–3.33 Å
Mg ×2 at 0.0000 0.0000 0.6724; neighbours 12 Mg at 3.14–3.41 Å
Mg ×4 at 0.5000 0.7534 0.4249; neighbours 1 Sb at 3.01 Å, 8 Mg at 3.16–3.36 Å, 2 Rb at 3.32 Å
Mg ×4 at 0.0000 0.7438 0.4163; neighbours 12 Mg at 3.11–3.41 Å
Mg ×8 at 0.2360 0.7543 0.5792; neighbours 10 Mg at 3.11–3.44 Å, 1 Sb at 3.28 Å, 1 Rb at 3.41 Å
Mg ×4 at 0.2350 0.0000 0.3391; neighbours 11 Mg at 3.11–3.44 Å, 1 Rb at 3.37 Å
Mg ×4 at 0.2640 0.5000 0.3318; neighbours 11 Mg at 3.16–3.35 Å, 1 Sb at 3.29 Å, 2 Rb at 4.48 Å
Sb ×2 at 0.5000 0.0000 0.6441; neighbours 8 Mg at 3.01–3.29 Å, 2 Rb at 3.27 Å
Volume 395.3 Å³ per formula unit, formation energy 24 kcal/mol

---

RbMg6Sb
Space group Pm (No. 6), 8 atoms in the conventional cell
Cell: a = 6.611 Å, b = 4.120 Å, c = 8.559 Å, β = 99.43 °
Rb ×1 at 0.7874 0.5000 0.5725; neighbours 2 Sb at 3.47 Å, 12 Mg at 3.50–4.41 Å, 2 Rb at 4.12 Å
Mg ×1 at 0.9182 0.5000 0.1487; neighbours 2 Sb at 2.92 Å, 7 Mg at 3.10–3.44 Å, 1 Rb at 3.86 Å
Mg ×1 at 0.3771 0.5000 0.1118; neighbours 2 Sb at 2.86 Å, 8 Mg at 3.10–3.39 Å, 1 Rb at 4.41 Å
Mg ×1 at 0.3151 0.5000 0.7109; neighbours 7 Mg at 3.12–3.41 Å, 2 Rb at 3.50–3.52 Å
Mg ×1 at 0.6091 0.0000 0.9046; neighbours 1 Sb at 2.89 Å, 8 Mg at 3.12–3.45 Å, 2 Rb at 3.85 Å
Mg ×1 at 0.0894 0.0000 0.9165; neighbours 8 Mg at 3.10–3.45 Å, 2 Rb at 3.87 Å
Mg ×1 at 0.2514 0.0000 0.3890; neighbours 1 Sb at 3.10 Å, 6 Mg at 3.35–3.44 Å, 4 Rb at 4.18–4.21 Å
Sb ×1 at 0.6523 0.0000 0.2461; neighbours 6 Mg at 2.86–3.10 Å, 2 Rb at 3.47 Å
Volume 230.0 Å³ per formula unit, formation energy 2 kcal/mol

---

RbMg6Sb
Space group Pm (No. 6), 8 atoms in the conventional cell
Cell: a = 6.157 Å, b = 5.069 Å, c = 8.996 Å, β = 109.50 °
Rb ×1 at 0.1987 0.5000 0.4077; neighbours 2 Sb at 3.77 Å, 8 Mg at 3.94–4.11 Å, 2 Rb at 5.07 Å
Mg ×1 at 0.6801 0.5000 0.8526; neighbours 1 Sb at 2.97 Å, 8 Mg at 3.03–3.28 Å, 1 Rb at 4.11 Å
Mg ×1 at 0.1757 0.5000 0.8543; neighbours 1 Sb at 2.96 Å, 8 Mg at 3.03–3.28 Å, 1 Rb at 4.07 Å
Mg ×1 at 0.8071 0.0000 0.0984; neighbours 6 Mg at 2.97–3.28 Å, 2 Sb at 3.03 Å, 2 Rb at 3.94 Å
Mg ×1 at 0.2904 0.0000 0.0992; neighbours 6 Mg at 2.97–3.28 Å, 2 Sb at 3.02 Å, 2 Rb at 3.94 Å
Mg ×1 at 0.3843 0.0000 0.7632; neighbours 8 Mg at 3.07–3.26 Å, 2 Rb at 3.94 Å
Mg ×1 at 0.8895 0.0000 0.7735; neighbours 8 Mg at 3.03–3.14 Å
Sb ×1 at 0.5742 0.5000 0.1511; neighbours 6 Mg at 2.96–3.03 Å, 2 Rb at 3.77 Å
Volume 264.7 Å³ per formula unit, formation energy 5 kcal/mol